# Crystal structures (calculated, ±1.2 kcal/mol per atom)

Mg4Pr23Rh7
Space group P6_3mc (No. 186), 68 atoms in the conventional cell
Cell: a = 9.945 Å, c = 22.426 Å
Pr ×6; neighbours 3 Rh at 2.86–3.68 Å, 2 Mg at 3.65 Å, 10 Pr at 3.66–3.81 Å
Pr ×6; neighbours 2 Rh at 2.82–2.87 Å, 2 Mg at 3.63 Å, 10 Pr at 3.72–3.75 Å
Pr ×6; neighbours 1 Mg at 3.41 Å, 11 Pr at 3.54–3.99 Å, 2 Rh at 3.59 Å
Pr ×6; neighbours 4 Rh at 2.86–3.55 Å, 1 Mg at 3.40 Å, 10 Pr at 3.52–3.82 Å
Pr ×6; neighbours 2 Mg at 3.40 Å, 2 Rh at 3.50–3.61 Å, 10 Pr at 3.58–3.75 Å
Pr ×2; neighbours 3 Rh at 2.87 Å, 3 Mg at 3.54 Å, 9 Pr at 3.63–3.79 Å
Pr ×6; neighbours 3 Rh at 2.92–2.99 Å, 11 Pr at 3.74–3.81 Å
Pr ×6; neighbours 3 Rh at 2.88 Å, 9 Pr at 3.52–3.84 Å, 3 Mg at 3.56–3.59 Å
Pr ×2; neighbours 3 Rh at 2.92 Å, 12 Pr at 3.54–3.99 Å
Mg ×2; neighbours 3 Mg at 3.10 Å, 9 Pr at 3.40–3.65 Å
Mg ×6; neighbours 3 Mg at 3.10–3.15 Å, 9 Pr at 3.40–3.66 Å
Rh ×6; neighbours 9 Pr at 2.86–3.55 Å
Rh ×2; neighbours 9 Pr at 2.87–3.61 Å
Rh ×6; neighbours 9 Pr at 2.82–3.68 Å
Volume 960.5 Å³ per formula unit, formation energy -305 kcal/mol
Same arrangement of atoms: Sm23Ru7Cd4, Sm23Ir7Cd4, Pr23Ir7Cd4, La23Ni7Cd4

---

MgZrRh2
Space group Fm-3m (No. 225), 16 atoms in the conventional cell
Cell: a = 6.335 Å
Mg ×4; neighbours 8 Rh at 2.74 Å, 6 Zr at 3.17 Å
Zr ×4; neighbours 8 Rh at 2.74 Å, 6 Mg at 3.17 Å
Rh ×8; neighbours 4 Zr at 2.74 Å, 4 Mg at 2.74 Å, 6 Rh at 3.17 Å
Volume 63.6 Å³ per formula unit, formation energy -75 kcal/mol
Same arrangement of atoms: MnRu2Ge, TaRu2Ga, Pd2AgZn, TcIr2Tl

---

Mg2C3ClO15
Space group P1 (No. 1), 42 atoms in the conventional cell
Cell: a = 7.061 Å, b = 7.109 Å, c = 16.583 Å, α = 87.39 °, β = 78.92 °, γ = 60.86 °
Mg ×1; neighbours 3 O at 1.94 Å, 1 Cl at 2.32 Å
Mg ×1; neighbours 4 O at 1.95 Å, 1 Cl at 3.00 Å
Mg ×1; neighbours 3 O at 1.93–1.95 Å, 1 Cl at 2.32 Å
Mg ×1; neighbours 4 O at 1.94 Å, 1 Cl at 3.04 Å
C ×1; neighbours 3 O at 1.25–1.31 Å
C ×1; neighbours 3 O at 1.25–1.31 Å
C ×1; neighbours 3 O at 1.25–1.31 Å
C ×1; neighbours 3 O at 1.25–1.31 Å
C ×1; neighbours 3 O at 1.25–1.31 Å
C ×1; neighbours 3 O at 1.25–1.30 Å
Cl ×1; neighbours 2 O at 1.57 Å, 2 Mg at 3.00–3.04 Å
Cl ×1; neighbours 2 Mg at 2.32 Å
O ×1; neighbours 1 C at 1.31 Å
O ×1; neighbours 1 C at 1.30 Å
O ×1; neighbours 1 C at 1.31 Å
O ×1; neighbours 1 C at 1.31 Å
O ×1; neighbours 1 C at 1.31 Å
O ×1; neighbours 1 C at 1.31 Å
O ×1; neighbours 1 C at 1.25 Å, 1 Mg at 1.95 Å
O ×1; neighbours 1 C at 1.25 Å, 1 Mg at 1.95 Å
O ×1; neighbours 1 C at 1.25 Å, 1 Mg at 1.96 Å
O ×1; neighbours 1 C at 1.25 Å, 1 Mg at 1.94 Å
O ×1; neighbours 1 C at 1.25 Å, 1 Mg at 1.94 Å
O ×1; neighbours 1 C at 1.25 Å, 1 Mg at 1.94 Å
O ×1; neighbours 1 C at 1.25 Å, 1 Mg at 1.94 Å
O ×1; neighbours 1 C at 1.25 Å, 1 Mg at 1.95 Å
O ×1; neighbours 1 C at 1.25 Å, 1 Mg at 1.94 Å
O ×1; neighbours 1 C at 1.25 Å, 1 Mg at 1.93 Å
O ×1; neighbours 1 C at 1.25 Å, 1 Mg at 1.94 Å
O ×1; neighbours 1 C at 1.25 Å, 1 Mg at 1.95 Å
O ×1; neighbours 1 Cl at 1.57 Å, 1 Mg at 1.94 Å
O ×1; neighbours 1 O at 1.21 Å
O ×1; neighbours 1 O at 1.21 Å
O ×1; neighbours 1 O at 1.21 Å
O ×1; neighbours 1 O at 1.21 Å
O ×1; neighbours 1 O at 1.21 Å
O ×1; neighbours 1 O at 1.21 Å
O ×1; neighbours 1 Cl at 1.57 Å, 1 Mg at 1.95 Å
O ×1; neighbours 1 O at 1.21 Å
O ×1; neighbours 1 O at 1.21 Å
O ×1; neighbours 1 O at 1.21 Å
O ×1; neighbours 1 O at 1.21 Å
Volume 356.2 Å³ per formula unit, formation energy -502 kcal/mol

---

Li5Mn3Cr2O10
Space group P-1 (No. 2), 20 atoms in the conventional cell
Cell: a = 5.080 Å, b = 5.111 Å, c = 7.617 Å, α = 103.94 °, β = 108.51 °, γ = 99.16 °
Li ×2; neighbours 6 O at 2.06–2.32 Å
Li ×2; neighbours 6 O at 1.99–2.33 Å
Li ×1; neighbours 6 O at 2.04–2.13 Å
Mn ×1; neighbours 6 O at 1.92–2.18 Å
Mn ×2; neighbours 6 O at 1.87–2.21 Å
Cr ×2; neighbours 6 O at 1.93–2.06 Å
O ×2; neighbours 3 Mn at 1.94–2.18 Å, 1 Cr at 2.03 Å, 2 Li at 2.07–2.22 Å
O ×2; neighbours 2 Cr at 1.93–1.95 Å, 4 Li at 1.99–2.13 Å
O ×2; neighbours 3 Mn at 1.97–2.21 Å, 1 Cr at 2.04 Å, 2 Li at 2.16–2.33 Å
O ×2; neighbours 2 Mn at 1.92 Å, 1 Cr at 2.06 Å, 3 Li at 2.13–2.32 Å
O ×2; neighbours 1 Mn at 1.87 Å, 1 Cr at 1.99 Å, 4 Li at 2.02–2.19 Å
Volume 175.9 Å³ per formula unit, formation energy -1038 kcal/mol